# Crystal structures of NaFeO2 (calculated, ±3 kJ/mol)

a) P4_12_12, 55.2 Å³ per formula unit, energy above the lowest 13.6 kJ/mol
   Na: 4 O at 2.27–2.37 Å
   Fe: 4 O at 1.86 Å
   O: 2 Fe at 1.86 Å, 2 Na at 2.27–2.37 Å

b) Pna2_1, 54.0 Å³ per formula unit, energy above the lowest 9.8 kJ/mol
   Na: 4 O at 2.29–2.34 Å
   Fe: 4 O at 1.86 Å
   O: 2 Fe at 1.88 Å, 2 Na at 2.31–2.34 Å
   O: 2 Fe at 1.86 Å, 2 Na at 2.29 Å

c) R-3m, 41.7 Å³ per formula unit, energy above the lowest 0.0 kJ/mol
   Na: 6 O at 2.35 Å
   Fe: 6 O at 2.04 Å
   O: 3 Fe at 2.04 Å, 3 Na at 2.35 Å

# Crystal structures of NaFeO3 (±0.8 kcal/mol)

1) R-3, 54.8 Å³ per formula unit, relative energy 0.0 kcal/mol; a = 4.945 Å, c = 15.518 Å
   Na (0.333, 0.667, 0.308): 6 O at 2.25–2.45 Å
   Fe (0.667, 0.333, 0.171): 6 O at 1.83–1.87 Å
   O (0.940, 0.661, 0.099): 2 Fe at 1.83–1.87 Å, 2 Na at 2.25–2.45 Å
2) Pm-3m, 51.2 Å³ per formula unit, relative energy 18.5 kcal/mol; a = 3.713 Å
   Na (0.500, 0.500, 0.500): 12 O at 2.63 Å
   Fe (0.000, 0.000, 0.000): 6 O at 1.86 Å
   O (0.000, 0.000, 0.500): 2 Fe at 1.86 Å, 4 Na at 2.63 Å

# Crystal structures of NaFeP2O7 (±7 meV/atom)

1) P2_1, 130.0 Å³ per formula unit, energy above the lowest 3 meV/atom
   Na: 6 O at 2.29–2.60 Å
   Fe: 6 O at 1.97–2.03 Å
   P: 4 O at 1.51–1.62 Å
   O: 1 to 2 P at 1.51–1.62 Å, 0 to 1 Fe at 1.97–2.03 Å, 0 to 1 Na at 2.29–2.60 Å
2) P2_1/c, 127.0 Å³ per formula unit, energy above the lowest 0 meV/atom
   Na: 7 O at 2.38–2.98 Å
   Fe: 6 O at 1.93–2.04 Å
   P: 4 O at 1.50–1.61 Å
   O: 1 to 2 P at 1.50–1.61 Å, 0 to 1 Fe at 1.93–2.04 Å, 0 to 2 Na at 2.38–2.98 Å

# Crystal structures of NaFeS2O2 (±4 kJ/mol)

A) P2/c, 91.0 Å³ per formula unit, energy above the lowest 0.0 kJ/mol
   Na: 4 O at 2.39–2.41 Å
   Fe: 2 O at 2.00 Å
   S: 1 O at 1.64 Å
   O: 1 S at 1.64 Å, 1 Fe at 2.00 Å, 2 Na at 2.39–2.41 Å
B) C2/c, 96.9 Å³ per formula unit, energy above the lowest 20.1 kJ/mol
   Na: 4 O at 2.27–2.34 Å
   Fe: 4 S at 2.12 Å, 2 Fe at 2.51 Å
   S: 1 O at 1.52 Å, 2 Fe at 2.12 Å
   O: 1 S at 1.52 Å, 2 Na at 2.27–2.34 Å

# Crystal structures of NaFeS2O8 (±7 meV/atom)

a) C2/m, 144.2 Å³ per formula unit, energy above the lowest 0 meV/atom
   Na: 6 O at 2.37–2.49 Å
   Fe: 6 O at 1.95–2.01 Å
   S: 4 O at 1.43–1.49 Å
   O: 1 S at 1.43–1.49 Å, 0 to 1 Fe at 1.95–2.01 Å, 0 to 1 Na at 2.37–2.49 Å
b) P2_1/c, 143.0 Å³ per formula unit, energy above the lowest 22 meV/atom
   Na: 6 O at 2.30–2.85 Å
   Fe: 6 O at 1.96–2.01 Å
   S: 4 O at 1.43–1.49 Å
   O: 1 S at 1.43–1.49 Å, 0 to 3 Na at 2.30–2.85 Å, 0 to 1 Fe at 1.96–2.01 Å

# Crystal structures of NaFeTiO4 (±5 kJ/mol)

a) Pmc2_1, 71.8 Å³ per formula unit, energy above the lowest 0.0 kJ/mol
   Na: 8 O at 2.37–2.58 Å
   Ti: 6 O at 1.91–1.99 Å
   Fe: 6 O at 1.99–2.09 Å
   O: 1 to 2 Ti at 1.91–1.99 Å, 1 to 2 Fe at 1.99–2.09 Å, 2 Na at 2.37–2.58 Å

b) Pnma, 76.1 Å³ per formula unit, energy above the lowest 5.1 kJ/mol
   Na: 6 O at 2.30–2.59 Å
   Ti: 6 O at 1.93–2.02 Å
   Fe: 6 O at 1.95–2.09 Å
   O: 1 to 2 Ti at 1.93–2.02 Å, 0 to 3 Fe at 1.95–2.09 Å, 0 to 3 Na at 2.30–2.59 Å